Relaxed crystal structures (computed, machine-learned potential, ±5 kJ/mol per atom)

### Cs3Fe2Cl9
Space group P-3m1 (No. 164), 14 atoms in the conventional cell
Cell: a = 7.050 Å, c = 8.766 Å
Cs ×2 at 0.6667 0.3333 0.1599; neighbours 12 Cl at 3.53–3.61 Å
Cs ×1 at 0.0000 0.0000 0.5000; neighbours 12 Cl at 3.49–3.53 Å
Fe ×2 at 0.6667 0.3333 0.6810; neighbours 6 Cl at 2.27–2.58 Å
Cl ×6 at 0.1744 0.8256 0.1848; neighbours 1 Fe at 2.27 Å, 4 Cs at 3.49–3.59 Å
Cl ×3 at 0.5000 0.5000 0.5000; neighbours 2 Fe at 2.58 Å, 4 Cs at 3.53–3.61 Å
Volume 377.3 Å³ per formula unit, formation energy -2265 kJ/mol

---

### CsFeCl3
Space group P6_3/mmc (No. 194), 10 atoms in the conventional cell
Cell: a = 7.168 Å, c = 5.955 Å
Cs ×2 at 0.6667 0.3333 0.7500; neighbours 12 Cl at 3.59–3.68 Å
Fe ×2 at 0.0000 0.0000 0.0000; neighbours 6 Cl at 2.47 Å
Cl ×6 at 0.3177 0.1589 0.2500; neighbours 2 Fe at 2.47 Å, 4 Cs at 3.59–3.68 Å
Volume 132.5 Å³ per formula unit, formation energy -835 kJ/mol

---

### Cs2FeH2Cl5O
Space group Cmcm (No. 63), 44 atoms in the conventional cell
Cell: a = 7.297 Å, b = 17.159 Å, c = 7.982 Å
Cs ×4 at 0.0000 0.9744 0.2500; neighbours 9 Cl at 3.39–3.76 Å, 2 O at 3.67 Å
Cs ×4 at 0.5000 0.7536 0.2500; neighbours 12 Cl at 3.57–3.99 Å
Fe ×4 at 0.0000 0.6226 0.2500; neighbours 1 O at 2.17 Å, 5 Cl at 2.28–2.37 Å
H ×8 at 0.5000 0.9632 0.3483; neighbours 1 O at 0.97 Å
Cl ×4 at 0.0000 0.7555 0.2500; neighbours 1 Fe at 2.28 Å, 5 Cs at 3.65–3.99 Å
Cl ×16 at 0.7735 0.6125 0.0379; neighbours 1 Fe at 2.37 Å, 4 Cs at 3.39–3.65 Å
O ×4 at 0.5000 0.9962 0.2500; neighbours 2 H at 0.97 Å, 1 Fe at 2.17 Å, 2 Cs at 3.67 Å
Volume 249.8 Å³ per formula unit, formation energy -1702 kJ/mol

---

### CsLaFeZr6Cl18
Space group P-31c (No. 163), 54 atoms in the conventional cell
Cell: a = 9.557 Å, c = 18.278 Å
Cs ×2 at 0.6667 0.3333 0.7500; neighbours 12 Cl at 3.78–3.98 Å
La ×2 at 0.6667 0.3333 0.2500; neighbours 6 Cl at 2.79 Å
Zr ×12 at 0.2242 0.0424 0.0758; neighbours 5 Cl at 2.54–2.66 Å
Fe ×2 at 0.0000 0.0000 0.0000
Cl ×12 at 0.8077 0.7638 0.8387; neighbours 2 Zr at 2.56 Å, 1 Cs at 3.98 Å
Cl ×12 at 0.5718 0.8509 0.4994; neighbours 2 Zr at 2.54 Å
Cl ×12 at 0.4608 0.0709 0.1623; neighbours 1 Zr at 2.66 Å, 1 La at 2.79 Å, 1 Cs at 3.78 Å
Volume 722.9 Å³ per formula unit, formation energy -5406 kJ/mol